## Cs2KSbT6 in Fm-3m (No. 225): T = F, Cl, Br and I (computed, ±0.7 kcal/mol per atom)

| compound | a (Å) | T–Sb distance (Å) | formation energy (kcal/mol) |
| --- | --- | --- | --- |
| Cs2KSbF6 | 9.413 | 2.18 | -637 |
| Cs2KSbCl6 | 11.062 | 2.62 | -414 |
| Cs2KSbBr6 | 11.606 | 2.76 | -343 |
| Cs2KSbI6 | 12.419 | 2.97 | -265 |


## Cs2TlEF6 in Fm-3m (No. 225): E = Al, Ga and In

compound,a (Å),energy of formation (kcal/mol)
Cs2TlAlF6,8.976,-738
Cs2TlGaF6,9.090,-652
Cs2TlInF6,9.382,-627


## Cs2TlJF6 in Fm-3m (No. 225): J = Sc, V, Cr and Co

compound,a (Å),formation energy (kcal/mol)
Cs2TlScF6,9.312,-765
Cs2TlVF6,9.161,-670
Cs2TlCrF6,9.106,-656
Cs2TlCoF6,8.960,-569


## Cs2KYE6 in Fm-3m (No. 225): E = F, Cl and Br (±0.03 eV/atom)

compound,a (Å),E–Y distance (Å),formation energy (eV/atom)
Cs2KYF6,9.374,2.16,-3.610
Cs2KYCl6,11.052,2.61,-2.507
Cs2KYBr6,11.611,2.75,-2.134


## L2LiBiF6 in Fm-3m (No. 225): L = K, Rb and Cs (±3 kJ/mol per atom)

compound,a (Å),volume per formula unit (Å³),L–F distance (Å),energy of formation (kJ/mol)
K2LiBiF6,8.494,153.2,3.00,-2646
Rb2LiBiF6,8.609,159.5,3.05,-2668
Cs2LiBiF6,8.834,172.3,3.12,-2674


## Cs2LiXCl6 in Fm-3m (No. 225): X = Pr, Tb, Er, Tm and Lu

| compound | a (Å) | volume per formula unit (Å³) | X–Cl distance (Å) | formation energy (kJ/mol) |
| --- | --- | --- | --- | --- |
| Cs2LiPrCl6 | 10.508 | 290.1 | 2.71 | -2378 |
| Cs2LiTbCl6 | 10.384 | 280.0 | 2.63 | -2394 |
| Cs2LiErCl6 | 10.333 | 275.8 | 2.60 | -2410 |
| Cs2LiTmCl6 | 10.314 | 274.3 | 2.59 | -2404 |
| Cs2LiLuCl6 | 10.280 | 271.6 | 2.57 | -2397 |